# Relaxed crystal structures (computed, machine-learned potential, ±0.07 eV/atom)

### Y4UPd15
Space group P4/mmm (No. 123), 20 atoms in the conventional cell
Cell: a = 4.063 Å, c = 20.297 Å
Y ×2 at 0.5000 0.5000 0.2027; neighbours 12 Pd at 2.83–2.94 Å, 5 Y at 4.01–4.06 Å, 1 U at 4.11 Å
Y ×2 at 0.5000 0.5000 0.4005; neighbours 12 Pd at 2.86 Å, 6 Y at 4.01–4.06 Å
U ×1 at 0.5000 0.5000 0.0000; neighbours 12 Pd at 2.85–2.87 Å, 4 U at 4.06 Å, 2 Y at 4.11 Å
Pd ×1 at 0.0000 0.0000 0.0000; neighbours 8 Pd at 2.85 Å, 4 U at 2.87 Å
Pd ×2 at 0.0000 0.0000 0.1992; neighbours 4 Y at 2.87 Å, 8 Pd at 2.88 Å
Pd ×2 at 0.0000 0.0000 0.3999; neighbours 8 Pd at 2.87 Å, 4 Y at 2.87 Å
Pd ×4 at 0.0000 0.5000 0.0983; neighbours 8 Pd at 2.85–2.88 Å, 2 U at 2.85 Å, 2 Y at 2.94 Å
Pd ×4 at 0.0000 0.5000 0.3000; neighbours 4 Y at 2.83–2.88 Å, 8 Pd at 2.87 Å
Pd ×2 at 0.0000 0.5000 0.5000; neighbours 4 Y at 2.86 Å, 8 Pd at 2.87 Å
Volume 335.0 Å³ per formula unit, formation energy -0.888 eV/atom

### MgCo4P12O36
Space group P1 (No. 1), 53 atoms in the conventional cell
Cell: a = 8.338 Å, b = 8.433 Å, c = 8.574 Å, α = 89.08 °, β = 89.59 °, γ = 89.79 °
Mg ×1 at 0.1517 0.1329 0.3876; neighbours 6 O at 2.03–2.17 Å
Co ×1 at 0.8575 0.3683 0.3464; neighbours 6 O at 1.98–2.21 Å
Co ×1 at 0.6294 0.6405 0.8483; neighbours 6 O at 1.94–2.02 Å
Co ×1 at 0.3817 0.1447 0.6578; neighbours 6 O at 2.01–2.18 Å
Co ×1 at 0.1275 0.8476 0.1462; neighbours 6 O at 1.90–2.23 Å
P ×1 at 0.6874 0.0122 0.8072; neighbours 4 O at 1.48–1.59 Å
P ×1 at 0.7010 0.6961 0.4506; neighbours 4 O at 1.47–1.61 Å
P ×1 at 0.7983 0.3051 0.9450; neighbours 4 O at 1.47–1.60 Å
P ×1 at 0.8185 0.9858 0.3125; neighbours 4 O at 1.49–1.58 Å
P ×1 at 0.0297 0.3264 0.6809; neighbours 4 O at 1.47–1.60 Å
P ×1 at 0.1875 0.4764 0.1974; neighbours 4 O at 1.48–1.58 Å
P ×1 at 0.2065 0.8129 0.5610; neighbours 4 O at 1.47–1.59 Å
P ×1 at 0.2927 0.1934 0.0495; neighbours 4 O at 1.46–1.60 Å
P ×1 at 0.3216 0.5138 0.6803; neighbours 4 O at 1.47–1.61 Å
P ×1 at 0.4663 0.6786 0.1935; neighbours 4 O at 1.47–1.60 Å
P ×1 at 0.5297 0.1817 0.3034; neighbours 4 O at 1.46–1.61 Å
P ×1 at 0.9689 0.8138 0.8172; neighbours 4 O at 1.48–1.58 Å
O ×1 at 0.6232 0.3163 0.3579; neighbours 1 P at 1.46 Å, 1 Co at 2.01 Å
O ×1 at 0.9571 0.2731 0.8442; neighbours 2 P at 1.58–1.60 Å
O ×1 at 0.9028 0.3893 0.5791; neighbours 1 P at 1.47 Å, 1 Co at 2.04 Å
O ×1 at 0.9096 0.1229 0.3751; neighbours 1 P at 1.49 Å, 1 Mg at 2.03 Å, 1 Co at 2.12 Å
O ×1 at 0.0470 0.7715 0.6554; neighbours 2 P at 1.57–1.59 Å
O ×1 at 0.0969 0.8667 0.9254; neighbours 1 P at 1.49 Å, 1 Co at 1.92 Å
O ×1 at 0.0923 0.6177 0.1505; neighbours 1 P at 1.48 Å, 1 Co at 1.96 Å
O ×1 at 0.1215 0.3719 0.3249; neighbours 1 P at 1.50 Å, 1 Mg at 2.09 Å, 1 Co at 2.21 Å
O ×1 at 0.1305 0.1930 0.6169; neighbours 1 P at 1.51 Å, 1 Mg at 2.04 Å, 1 Co at 2.16 Å
O ×1 at 0.1474 0.4621 0.7385; neighbours 2 P at 1.59 Å
O ×1 at 0.1541 0.8762 0.4034; neighbours 1 P at 1.51 Å, 1 Mg at 2.17 Å, 1 Co at 2.23 Å
O ×1 at 0.1863 0.0889 0.1513; neighbours 1 P at 1.52 Å, 1 Mg at 2.08 Å, 1 Co at 2.10 Å
O ×1 at 0.2192 0.3683 0.0508; neighbours 2 P at 1.58 Å
O ×1 at 0.2781 0.6398 0.5436; neighbours 2 P at 1.58–1.61 Å
O ×1 at 0.3150 0.9143 0.6491; neighbours 1 P at 1.47 Å, 1 Co at 2.03 Å
O ×1 at 0.3254 0.1506 0.8886; neighbours 1 P at 1.46 Å, 1 Co at 2.03 Å
O ×1 at 0.3622 0.5280 0.2450; neighbours 2 P at 1.58–1.60 Å
O ×1 at 0.3519 0.8094 0.1466; neighbours 1 P at 1.51 Å, 1 Co at 1.90 Å
O ×1 at 0.3979 0.5968 0.8135; neighbours 1 P at 1.50 Å, 1 Co at 1.99 Å
O ×1 at 0.4052 0.3790 0.6085; neighbours 1 P at 1.47 Å, 1 Co at 2.02 Å
O ×1 at 0.3949 0.1229 0.4047; neighbours 1 P at 1.50 Å, 1 Mg at 2.04 Å, 1 Co at 2.18 Å
O ×1 at 0.4573 0.2194 0.1365; neighbours 2 P at 1.58 Å
O ×1 at 0.5389 0.7279 0.3542; neighbours 2 P at 1.57–1.61 Å
O ×1 at 0.8644 0.6818 0.8705; neighbours 1 P at 1.48 Å, 1 Co at 2.00 Å
O ×1 at 0.6022 0.8706 0.8735; neighbours 1 P at 1.49 Å, 1 Co at 1.97 Å
O ×1 at 0.6174 0.0966 0.6713; neighbours 1 P at 1.48 Å, 1 Co at 2.01 Å
O ×1 at 0.9029 0.9004 0.1836; neighbours 1 P at 1.50 Å, 1 Co at 1.95 Å
O ×1 at 0.6467 0.0386 0.2559; neighbours 2 P at 1.58–1.61 Å
O ×1 at 0.6539 0.6604 0.6137; neighbours 1 P at 1.48 Å, 1 Co at 2.02 Å
O ×1 at 0.6877 0.4175 0.8620; neighbours 1 P at 1.50 Å, 1 Co at 1.94 Å
O ×1 at 0.7179 0.1329 0.9441; neighbours 2 P at 1.59 Å
O ×1 at 0.7760 0.8710 0.4521; neighbours 2 P at 1.57–1.60 Å
O ×1 at 0.8104 0.5978 0.3578; neighbours 1 P at 1.47 Å, 1 Co at 1.98 Å
O ×1 at 0.8488 0.3348 0.1059; neighbours 1 P at 1.47 Å, 1 Co at 2.09 Å
O ×1 at 0.8659 0.9627 0.7630; neighbours 2 P at 1.58 Å
O ×1 at 0.5913 0.6321 0.0808; neighbours 1 P at 1.47 Å, 1 Co at 2.02 Å
Volume 602.9 Å³ per formula unit, formation energy -2.278 eV/atom

### BeY2O4
Space group Pnma (No. 62), 28 atoms in the conventional cell
Cell: a = 10.372 Å, b = 3.521 Å, c = 9.861 Å
Y ×4 at 0.1168 0.7500 0.4118; neighbours 7 O at 2.24–2.69 Å
Y ×4 at 0.0904 0.7500 0.8224; neighbours 6 O at 2.20–2.32 Å
Be ×4 at 0.1946 0.7500 0.1259; neighbours 3 O at 1.53–1.56 Å
O ×4 at 0.0460 0.7500 0.1490; neighbours 1 Be at 1.56 Å, 3 Y at 2.28–2.69 Å
O ×4 at 0.7787 0.7500 0.2445; neighbours 1 Be at 1.55 Å, 3 Y at 2.28–2.32 Å
O ×4 at 0.7501 0.2500 0.0178; neighbours 1 Be at 1.53 Å, 3 Y at 2.28–2.34 Å
O ×4 at 0.4862 0.2500 0.1144; neighbours 4 Y at 2.20–2.27 Å
Volume 90.0 Å³ per formula unit, formation energy -3.719 eV/atom

### Na3MgTiP3O12
Space group Cc (No. 9), 80 atoms in the conventional cell
Cell: a = 15.119 Å, b = 8.733 Å, c = 8.674 Å, β = 124.89 °
Na ×4 at 0.7477 0.2741 0.4851; neighbours 6 O at 2.30–2.57 Å
Na ×4 at 0.0009 0.3888 0.7447; neighbours 8 O at 2.36–2.96 Å
Na ×4 at 0.3224 0.5607 0.8923; neighbours 9 O at 2.33–3.02 Å
Mg ×4 at 0.8962 0.2527 0.3580; neighbours 6 O at 1.93–2.12 Å
Ti ×4 at 0.1034 0.2429 0.1525; neighbours 6 O at 1.84–2.09 Å
P ×4 at 0.9989 0.0439 0.7665; neighbours 4 O at 1.49–1.59 Å
P ×4 at 0.1449 0.6028 0.0511; neighbours 4 O at 1.50–1.59 Å
P ×4 at 0.8549 0.6106 0.4548; neighbours 4 O at 1.49–1.58 Å
O ×4 at 0.8483 0.4388 0.4373; neighbours 1 P at 1.51 Å, 1 Mg at 2.05 Å, 2 Na at 2.30–2.36 Å
O ×4 at 0.1523 0.4241 0.0610; neighbours 1 P at 1.56 Å, 1 Ti at 2.09 Å, 3 Na at 2.38–2.57 Å
O ×4 at 0.0587 0.9287 0.7136; neighbours 1 P at 1.59 Å, 1 Ti at 1.84 Å, 1 Na at 3.02 Å
O ×4 at 0.4365 0.4537 0.8196; neighbours 1 P at 1.49 Å, 1 Mg at 1.99 Å, 1 Na at 2.34 Å
O ×4 at 0.2429 0.6662 0.2290; neighbours 1 P at 1.51 Å, 1 Mg at 2.06 Å, 2 Na at 2.33–2.37 Å
O ×4 at 0.7582 0.6884 0.2747; neighbours 1 P at 1.56 Å, 1 Ti at 2.00 Å, 2 Na at 2.38–2.45 Å
O ×4 at 0.1413 0.6400 0.8686; neighbours 1 P at 1.59 Å, 1 Ti at 1.91 Å, 2 Na at 2.72–2.80 Å
O ×4 at 0.8606 0.6622 0.6239; neighbours 1 P at 1.49 Å, 1 Mg at 1.93 Å, 2 Na at 2.96–2.98 Å
O ×4 at 0.0431 0.6560 0.0248; neighbours 1 P at 1.50 Å, 1 Mg at 2.00 Å, 1 Na at 2.36 Å
O ×4 at 0.9580 0.6740 0.4718; neighbours 1 P at 1.58 Å, 1 Ti at 1.97 Å, 2 Na at 2.46–2.90 Å
O ×4 at 0.9230 0.1469 0.6011; neighbours 1 P at 1.52 Å, 1 Mg at 2.12 Å, 3 Na at 2.39–2.49 Å
O ×4 at 0.0878 0.1428 0.9297; neighbours 1 P at 1.54 Å, 1 Ti at 2.01 Å, 2 Na at 2.30–2.55 Å
Volume 234.8 Å³ per formula unit, formation energy -2.762 eV/atom